# Relaxed crystal structures (calculated, from a machine-learned potential, ±0.7 kcal/mol per atom)

Co2Cr3C20As2O20
Space group P-1 (No. 2), 94 atoms in the conventional cell
Cell: a = 8.715 Å, b = 9.028 Å, c = 21.479 Å, α = 79.38 °, β = 82.05 °, γ = 62.32 °
Cr ×2 at 0.3139 0.7861 0.2453
Cr ×2 at 0.2031 0.5832 0.0847
Cr ×2 at 0.9162 0.8550 0.4158
Co ×2 at 0.2269 0.5186 0.2847
Co ×2 at 0.9702 0.9438 0.2133
As ×2 at 0.1826 0.6833 0.1840
As ×2 at 0.0683 0.7906 0.3134
C ×2 at 0.3548 0.9247 0.1742
C ×2 at 0.2458 0.9868 0.2805
C ×2 at 0.4624 0.7011 0.3135
C ×2 at 0.5188 0.6270 0.2057
C ×2 at 0.0319 0.4961 0.2891
C ×2 at 0.3818 0.3352 0.2485
C ×2 at 0.3125 0.4334 0.3636
C ×2 at 0.8537 0.1346 0.2503
C ×2 at 0.9814 0.0494 0.1326
C ×2 at 0.8085 0.8764 0.2127
C ×2 at 0.2107 0.5113 0.0071
C ×2 at 0.2911 0.7391 0.0454
C ×2 at 0.9693 0.7491 0.0701
C ×2 at 0.1201 0.4292 0.1291
C ×2 at 0.4372 0.4168 0.0952
C ×2 at 0.8006 0.8987 0.4959
C ×2 at 0.1384 0.7585 0.4512
C ×2 at 0.7008 0.9521 0.3773
C ×2 at 0.9136 0.6414 0.4307
C ×2 at 0.9121 0.0718 0.4042
O ×2 at 0.3819 0.0083 0.1319
O ×2 at 0.2092 0.1074 0.3014
O ×2 at 0.5522 0.6523 0.3544
O ×2 at 0.6435 0.5386 0.1805
O ×2 at 0.9078 0.4826 0.2910
O ×2 at 0.4710 0.2159 0.2265
O ×2 at 0.3657 0.3778 0.4124
O ×2 at 0.7708 0.2512 0.2746
O ×2 at 0.9870 0.1130 0.0821
O ×2 at 0.7068 0.8309 0.2120
O ×2 at 0.2125 0.4680 0.9599
O ×2 at 0.3484 0.8291 0.0233
O ×2 at 0.8295 0.8467 0.0611
O ×2 at 0.0701 0.3374 0.1568
O ×2 at 0.5789 0.3172 0.0991
O ×2 at 0.7293 0.9262 0.5446
O ×2 at 0.2708 0.7037 0.4718
O ×2 at 0.5716 0.0107 0.3536
O ×2 at 0.9096 0.5143 0.4403
O ×2 at 0.9060 0.2024 0.3998
Volume 734.2 Å³ per formula unit, formation energy -805 kcal/mol

Mn2Fe3SbP6O24
Space group R3 (No. 146), 108 atoms in the conventional cell
Cell: a = 8.536 Å, c = 20.925 Å
Mn ×3 at 0.0000 0.0000 0.9944
Mn ×3 at 0.6667 0.3333 0.8335
Fe ×3 at 0.0000 0.0000 0.8542
Fe ×3 at 0.6667 0.3333 0.9785
Fe ×3 at 0.6667 0.3333 0.6894
Sb ×3 at 0.3333 0.6667 0.8105
P ×9 at 0.3360 0.9630 0.9181
P ×9 at 0.7089 0.0022 0.7507
O ×9 at 0.0078 0.8057 0.6901
O ×9 at 0.1647 0.9777 0.9213
O ×9 at 0.3361 0.8632 0.8555
O ×9 at 0.5027 0.1499 0.9105
O ×9 at 0.7998 0.9931 0.8109
O ×9 at 0.5115 0.8287 0.7463
O ×9 at 0.6815 0.1653 0.7557
O ×9 at 0.1372 0.4776 0.9761
Volume 440.1 Å³ per formula unit, formation energy -1884 kcal/mol
Same arrangement of atoms: Fe3SnV2P6O24, Co2Fe3NbP6O24, CrFe3Sn2P6O24, CoMn2Ti3P6O24